## Polymorphs of Yb4SmS5 (calculated, machine-learned potential, ±7 meV/atom)

A) R-3m, 228.3 Å³ per formula unit, relative energy 0 meV/atom; a = 4.010 Å, c = 49.178 Å
   Yb (0.000, 0.000, 0.099): 6 S at 2.81–2.83 Å
   Yb (0.667, 0.333, 0.033): 6 S at 2.83 Å
   Sm (0.333, 0.667, 0.167): 6 S at 2.88 Å
   S (0.333, 0.667, 0.267): 6 Yb at 2.83 Å
   S (0.000, 0.000, 0.000): 6 Yb at 2.83 Å
   S (0.000, 0.000, 0.201): 3 Yb at 2.81 Å, 3 Sm at 2.88 Å
B) Immm, 227.9 Å³ per formula unit, relative energy 3 meV/atom; a = 4.006 Å, b = 5.672 Å, c = 20.058 Å
   Yb (0.000, 0.000, 0.600): 6 S at 2.82–2.84 Å
   Yb (0.500, 0.500, 0.701): 6 S at 2.81–2.84 Å
   Sm (0.000, 0.000, 0.000): 6 S at 2.84–2.87 Å
   S (0.000, 0.500, 0.800): 6 Yb at 2.82 Å
   S (0.500, 0.000, 0.898): 4 Yb at 2.81–2.84 Å, 2 Sm at 2.87 Å
   S (0.000, 0.500, 0.000): 2 Sm at 2.84 Å, 4 Yb at 2.84 Å

* * *

## Crystal structures (±1.2 kcal/mol per atom)

### YbSm3
Space group I4/mmm (No. 139), 8 atoms in the conventional cell
Cell: a = 5.085 Å, c = 10.162 Å
Yb ×2 at 0.0000 0.0000 0.0000; neighbours 12 Sm at 3.59 Å
Sm ×4 at 0.5000 0.0000 0.7500; neighbours 4 Yb at 3.59 Å, 8 Sm at 3.59 Å
Sm ×2 at 0.0000 0.0000 0.5000; neighbours 8 Sm at 3.59 Å, 4 Yb at 3.60 Å
Volume 131.4 Å³ per formula unit, formation energy 5 kcal/mol

---

### Al2O
Space group P1 (No. 1), 54 atoms in the conventional cell
Cell: a = 5.546 Å, b = 5.595 Å, c = 49.768 Å, α = 89.83 °, β = 89.36 °, γ = 60.62 °
Al ×1 at 0.4937 0.9890 0.0004; neighbours 9 Al at 2.77–2.88 Å
Al ×1 at 0.9929 0.4900 0.0003; neighbours 9 Al at 2.77–2.88 Å
Al ×1 at 0.4930 0.4898 0.0003; neighbours 9 Al at 2.77–2.88 Å
Al ×1 at 0.1656 0.6556 0.9524; neighbours 12 Al at 2.77–2.88 Å
Al ×1 at 0.1658 0.1550 0.9524; neighbours 12 Al at 2.77–2.88 Å
Al ×1 at 0.6653 0.6556 0.9524; neighbours 12 Al at 2.77–2.88 Å
Al ×1 at 0.6656 0.1553 0.9525; neighbours 12 Al at 2.77–2.88 Å
Al ×1 at 0.3386 0.3198 0.9051; neighbours 12 Al at 2.77–2.89 Å
Al ×1 at 0.3375 0.8217 0.9052; neighbours 12 Al at 2.77–2.87 Å
Al ×1 at 0.8381 0.3201 0.9052; neighbours 12 Al at 2.77–2.88 Å
Al ×1 at 0.8373 0.8217 0.9055; neighbours 12 Al at 2.77–2.89 Å
Al ×1 at 0.0100 0.4868 0.8582; neighbours 12 Al at 2.77–2.87 Å
Al ×1 at 0.5105 0.9856 0.8572; neighbours 12 Al at 2.77–2.89 Å
Al ×1 at 0.5101 0.4871 0.8580; neighbours 12 Al at 2.77–2.86 Å
Al ×1 at 0.0108 0.9856 0.8573; neighbours 12 Al at 2.77–2.88 Å
Al ×1 at 0.1824 0.6521 0.8106; neighbours 11 Al at 2.76–2.86 Å
Al ×1 at 0.6779 0.1608 0.8106; neighbours 10 Al at 2.75–2.85 Å
Al ×1 at 0.6843 0.6501 0.8103; neighbours 11 Al at 2.75–2.87 Å
Al ×1 at 0.1783 0.1601 0.8105; neighbours 10 Al at 2.76–2.86 Å
Al ×1 at 0.8534 0.8236 0.7652; neighbours 5 Al at 2.76–2.79 Å
Al ×1 at 0.3531 0.8189 0.7656; neighbours 5 Al at 2.76–2.79 Å
Al ×1 at 0.3570 0.3134 0.7582; neighbours 1 O at 1.99 Å
Al ×1 at 0.8545 0.3114 0.7565; neighbours 1 O at 1.85 Å
Al ×1 at 0.9489 0.6358 0.7162; neighbours 4 O at 1.86–1.93 Å
Al ×1 at 0.5041 0.5546 0.7036; neighbours 5 O at 1.83–1.95 Å
Al ×1 at 0.4247 0.1415 0.6890; neighbours 4 O at 1.72–1.78 Å
Al ×1 at 0.9678 0.0534 0.6732; neighbours 4 O at 1.73–1.80 Å
Al ×1 at 0.2354 0.0764 0.6297; neighbours 5 O at 1.78–1.97 Å
Al ×1 at 0.7707 0.9607 0.6163; neighbours 4 O at 1.73–1.82 Å
Al ×1 at 0.6225 0.5612 0.6133; neighbours 4 O at 1.78–1.82 Å
Al ×1 at 0.1986 0.4327 0.5849; neighbours 5 O at 1.78–1.95 Å
Al ×1 at 0.1745 0.8974 0.5670; neighbours 5 O at 1.80–1.94 Å
Al ×1 at 0.1116 0.2314 0.5251; neighbours 5 O at 1.79–1.99 Å
Al ×1 at 0.4852 0.4098 0.5268; neighbours 4 O at 1.75–1.85 Å
Al ×1 at 0.8431 0.7799 0.5201; neighbours 4 O at 1.73–1.90 Å
Al ×1 at 0.9933 0.9890 0.0004; neighbours 9 Al at 2.77–2.88 Å
O ×1 at 0.3305 0.3515 0.7184; neighbours 4 Al at 1.78–1.99 Å
O ×1 at 0.8414 0.3677 0.7198; neighbours 3 Al at 1.83–1.87 Å
O ×1 at 0.6238 0.8000 0.6965; neighbours 3 Al at 1.72–1.86 Å
O ×1 at 0.1311 0.7808 0.6951; neighbours 3 Al at 1.73–1.88 Å
O ×1 at 0.6179 0.2912 0.6762; neighbours 3 Al at 1.74–1.87 Å
O ×1 at 0.1718 0.2068 0.6654; neighbours 3 Al at 1.73–1.88 Å
O ×1 at 0.0161 0.9389 0.6389; neighbours 3 Al at 1.73–1.80 Å
O ×1 at 0.5982 0.8247 0.6363; neighbours 3 Al at 1.78–1.84 Å
O ×1 at 0.9907 0.3731 0.6110; neighbours 3 Al at 1.78–1.86 Å
O ×1 at 0.5049 0.3125 0.6099; neighbours 3 Al at 1.81–1.95 Å
O ×1 at 0.3780 0.8616 0.5962; neighbours 3 Al at 1.78–1.97 Å
O ×1 at 0.9420 0.8085 0.5856; neighbours 3 Al at 1.77–1.87 Å
O ×1 at 0.1324 0.2375 0.5609; neighbours 3 Al at 1.78–1.83 Å
O ×1 at 0.3858 0.5283 0.5598; neighbours 3 Al at 1.75–1.86 Å
O ×1 at 0.0295 0.9600 0.5309; neighbours 3 Al at 1.81–1.94 Å
O ×1 at 0.7411 0.5026 0.5189; neighbours 3 Al at 1.77–1.90 Å
O ×1 at 0.5194 0.0680 0.5213; neighbours 3 Al at 1.73–1.99 Å
O ×1 at 0.1642 0.5058 0.5098; neighbours 3 Al at 1.76–1.86 Å
Volume 74.8 Å³ per formula unit, formation energy -119 kcal/mol